Relaxed crystal structures (calculated, from a machine-learned potential, ±0.05 eV/atom)

### MgNdIn
Space group P-62m (No. 189), 9 atoms in the conventional cell
Cell: a = 7.639 Å, c = 4.695 Å
Nd ×3 at 0.5708 0.0000 0.0000; neighbours 5 In at 3.27 Å, 6 Mg at 3.44–3.69 Å, 6 Nd at 3.93–4.70 Å
Mg ×3 at 0.2425 0.0000 0.5000; neighbours 4 In at 2.96–2.99 Å, 2 Mg at 3.21 Å, 6 Nd at 3.44–3.69 Å
In ×2 at 0.3333 0.6667 0.5000; neighbours 3 Mg at 2.96 Å, 6 Nd at 3.27 Å
In ×1 at 0.0000 0.0000 0.0000; neighbours 6 Mg at 2.99 Å, 3 Nd at 3.28 Å
Volume 79.1 Å³ per formula unit, formation energy -0.510 eV/atom
Same arrangement of atoms: NaSrAs, MgLuTl, LiHoGe, LuAgGe

### SnC
Space group Fm-3m (No. 225), 8 atoms in the conventional cell
Cell: a = 4.721 Å
Sn ×4 at 0.0000 0.0000 0.5000; neighbours 6 C at 2.36 Å, 12 Sn at 3.34 Å
C ×4 at 0.5000 0.0000 0.5000; neighbours 6 Sn at 2.36 Å
Volume 26.3 Å³ per formula unit, formation energy 1.159 eV/atom
Same arrangement of atoms: LaTe, GdAs, NpSb, UAs

### LiCrPO4
Space group Pnma (No. 62), 28 atoms in the conventional cell
Cell: a = 9.055 Å, b = 6.327 Å, c = 5.018 Å
Li ×4 at 0.5000 0.0000 0.5000; neighbours 6 O at 2.05–2.43 Å
Cr ×4 at 0.8623 0.2500 0.4566; neighbours 4 O at 2.03–2.26 Å
P ×4 at 0.6895 0.2500 0.9685; neighbours 4 O at 1.53 Å
O ×4 at 0.6602 0.2500 0.2711; neighbours 1 P at 1.54 Å, 1 Cr at 2.05 Å, 2 Li at 2.43 Å
O ×4 at 0.6439 0.7500 0.4072; neighbours 1 P at 1.54 Å, 2 Li at 2.10 Å, 1 Cr at 2.26 Å
O ×8 at 0.6148 0.0559 0.8444; neighbours 1 P at 1.53 Å, 1 Cr at 2.03 Å, 1 Li at 2.05 Å
Volume 71.9 Å³ per formula unit, formation energy -2.376 eV/atom

### KMg14GaO16
Space group P4/mmm (No. 123), 32 atoms in the conventional cell
Cell: a = 8.470 Å, c = 4.316 Å
K ×1 at 0.5000 0.5000 0.0000; neighbours 6 O at 2.16–2.34 Å
Mg ×2 at 0.5000 0.0000 0.0000; neighbours 6 O at 1.89–2.26 Å
Mg ×4 at 0.5000 0.7496 0.5000; neighbours 6 O at 2.11–2.17 Å
Mg ×4 at 0.0000 0.7470 0.5000; neighbours 6 O at 2.09–2.16 Å
Mg ×4 at 0.7474 0.7474 0.0000; neighbours 6 O at 2.11–2.16 Å
Ga ×1 at 0.0000 0.0000 0.0000; neighbours 6 O at 1.98–2.16 Å
O ×4 at 0.7763 0.5000 0.0000; neighbours 5 Mg at 1.89–2.17 Å, 1 K at 2.34 Å
O ×4 at 0.7667 0.0000 0.0000; neighbours 1 Ga at 1.98 Å, 5 Mg at 2.15–2.26 Å
O ×4 at 0.7518 0.7518 0.5000; neighbours 6 Mg at 2.10–2.16 Å
O ×1 at 0.5000 0.5000 0.5000; neighbours 4 Mg at 2.11 Å, 2 K at 2.16 Å
O ×2 at 0.5000 0.0000 0.5000; neighbours 6 Mg at 2.09–2.16 Å
O ×1 at 0.0000 0.0000 0.5000; neighbours 4 Mg at 2.14 Å, 2 Ga at 2.16 Å
Volume 309.6 Å³ per formula unit, formation energy -2.855 eV/atom
Same arrangement of atoms: Mg14NiVO16, LiMg14BiO16, Mg14NiTiO16, LiMg14FeO16

### Na2MgPr2Ti2O8
Space group Cm (No. 8), 30 atoms in the conventional cell
Cell: a = 5.143 Å, b = 5.142 Å, c = 16.167 Å, β = 99.09 °
Na ×2 at 0.2175 0.0000 0.5864; neighbours 5 O at 2.31–2.58 Å
Na ×2 at 0.1537 0.5000 0.4556; neighbours 5 O at 2.27–2.58 Å
Pr ×2 at 0.3465 0.0000 0.8480; neighbours 9 O at 2.31–2.63 Å
Pr ×2 at 0.4346 0.5000 0.0240; neighbours 5 O at 2.27–2.62 Å
Mg ×2 at 0.0387 0.5000 0.2238; neighbours 4 O at 2.13 Å
Ti ×2 at 0.0922 0.0000 0.3314; neighbours 5 O at 1.76–1.91 Å
Ti ×2 at 0.2771 0.5000 0.7079; neighbours 6 O at 1.76–2.78 Å
O ×4 at 0.3236 0.2500 0.2939; neighbours 2 Ti at 1.91 Å, 2 Mg at 2.13 Å
O ×4 at 0.0440 0.2501 0.7422; neighbours 2 Ti at 1.90 Å, 2 Pr at 2.48 Å
O ×2 at 0.4181 0.0000 0.9924; neighbours 5 Pr at 2.31–2.62 Å
O ×2 at 0.3634 0.5000 0.8820; neighbours 5 Pr at 2.27–2.63 Å, 1 Ti at 2.78 Å
O ×2 at 0.1468 0.0000 0.4416; neighbours 1 Ti at 1.76 Å, 5 Na at 2.31–2.58 Å
O ×2 at 0.2226 0.5000 0.5978; neighbours 1 Ti at 1.76 Å, 5 Na at 2.27–2.58 Å
Volume 211.1 Å³ per formula unit, formation energy -2.926 eV/atom

### Na3Ti2Si2PO12
Space group Cc (No. 9), 80 atoms in the conventional cell
Cell: a = 15.163 Å, b = 8.771 Å, c = 8.766 Å, β = 124.88 °
Na ×4 at 0.2422 0.7700 0.9992; neighbours 6 O at 2.29–2.54 Å
Na ×4 at 0.5022 0.1198 0.7478; neighbours 8 O at 2.34–2.86 Å
Na ×4 at 0.8273 0.9313 0.2822; neighbours 8 O at 2.33–2.99 Å
Ti ×4 at 0.6045 0.2476 0.5571; neighbours 6 O at 1.82–2.11 Å
Ti ×4 at 0.3962 0.2404 0.9350; neighbours 6 O at 1.79–2.18 Å
Si ×4 at 0.3565 0.8948 0.7562; neighbours 4 O at 1.60–1.64 Å
Si ×4 at 0.6445 0.8912 0.7384; neighbours 4 O at 1.61–1.64 Å
P ×4 at 0.5006 0.4628 0.7421; neighbours 4 O at 1.53–1.54 Å
O ×4 at 0.6508 0.0770 0.7357; neighbours 1 Si at 1.63 Å, 1 Ti at 1.98 Å, 3 Na at 2.35–2.54 Å
O ×4 at 0.3528 0.0781 0.7566; neighbours 1 Si at 1.61 Å, 1 Ti at 1.93 Å, 2 Na at 2.31–2.34 Å
O ×4 at 0.9380 0.0590 0.5645; neighbours 1 P at 1.53 Å, 1 Ti at 1.99 Å, 1 Na at 2.33 Å
O ×4 at 0.5574 0.5677 0.9119; neighbours 1 P at 1.53 Å, 1 Ti at 1.93 Å, 1 Na at 2.99 Å
O ×4 at 0.2519 0.8148 0.7239; neighbours 1 Si at 1.60 Å, 1 Ti at 1.93 Å, 2 Na at 2.36–2.53 Å
O ×4 at 0.7525 0.8250 0.7693; neighbours 1 Si at 1.61 Å, 1 Ti at 1.95 Å, 2 Na at 2.39–2.43 Å
O ×4 at 0.3722 0.8528 0.5902; neighbours 1 Si at 1.64 Å, 1 Ti at 1.79 Å, 1 Na at 2.86 Å
O ×4 at 0.6320 0.8570 0.9089; neighbours 1 Si at 1.64 Å, 1 Ti at 1.82 Å, 2 Na at 2.83–2.97 Å
O ×4 at 0.4586 0.8216 0.9453; neighbours 1 Si at 1.62 Å, 1 Ti at 1.93 Å, 2 Na at 2.39–2.77 Å
O ×4 at 0.5408 0.8238 0.5479; neighbours 1 Si at 1.61 Å, 1 Ti at 1.90 Å, 1 Na at 2.40 Å
O ×4 at 0.5829 0.3595 0.7465; neighbours 1 P at 1.53 Å, 1 Ti at 2.11 Å, 2 Na at 2.29–2.44 Å
O ×4 at 0.4163 0.3640 0.7412; neighbours 1 P at 1.54 Å, 1 Ti at 2.18 Å, 3 Na at 2.39–2.54 Å
Volume 239.1 Å³ per formula unit, formation energy -2.915 eV/atom